## Relaxed crystal structures (calculated, ±1.2 kcal/mol per atom)

CdH3GePO7
Space group P1 (No. 1), 52 atoms in the conventional cell
Cell: a = 8.701 Å, b = 8.786 Å, c = 8.804 Å, α = 63.59 °, β = 86.94 °, γ = 77.12 °
Cd ×1 at 0.8728 0.7577 0.7201
Cd ×1 at 0.2190 0.3797 0.9057
Cd ×1 at 0.5279 0.5687 0.7866
Cd ×1 at 0.0749 0.7390 0.2622
Ge ×1 at 0.0499 0.1475 0.4384
Ge ×1 at 0.4984 0.4342 0.1861
Ge ×1 at 0.8722 0.3493 0.0720
Ge ×1 at 0.4633 0.9899 0.6448
P ×1 at 0.6532 0.0874 0.1705
P ×1 at 0.1891 0.3168 0.4904
P ×1 at 0.7194 0.7083 0.4110
P ×1 at 0.2718 0.9563 0.9541
H ×1 at 0.6669 0.6824 0.0465
H ×1 at 0.0510 0.5613 0.5762
H ×1 at 0.3819 0.4579 0.6038
H ×1 at 0.5173 0.7499 0.2458
H ×1 at 0.4270 0.8763 0.4513
H ×1 at 0.1794 0.6519 0.5790
H ×1 at 0.9614 0.9322 0.9591
H ×1 at 0.8504 0.4213 0.3269
H ×1 at 0.4519 0.0695 0.0160
H ×1 at 0.6348 0.8745 0.9184
H ×1 at 0.8296 0.8171 0.0418
H ×1 at 0.0369 0.0048 0.7240
O ×1 at 0.6518 0.7996 0.0412
O ×1 at 0.9693 0.4905 0.9061
O ×1 at 0.0797 0.2057 0.1394
O ×1 at 0.5418 0.7332 0.3599
O ×1 at 0.1095 0.0408 0.8747
O ×1 at 0.5861 0.1759 0.2855
O ×1 at 0.6829 0.4967 0.0275
O ×1 at 0.3639 0.2115 0.5539
O ×1 at 0.8786 0.3140 0.3079
O ×1 at 0.1914 0.4659 0.3193
O ×1 at 0.1032 0.3572 0.6232
O ×1 at 0.6553 0.9468 0.7014
O ×1 at 0.0858 0.0460 0.3004
O ×1 at 0.3743 0.8808 0.8414
O ×1 at 0.8006 0.1670 0.0815
O ×1 at 0.7067 0.2577 0.7435
O ×1 at 0.3824 0.8848 0.5513
O ×1 at 0.8358 0.5915 0.3569
O ×1 at 0.6817 0.3028 0.5941
O ×1 at 0.0640 0.6831 0.5397
O ×1 at 0.2876 0.8195 0.1351
O ×1 at 0.3958 0.4498 0.0066
O ×1 at 0.7168 0.6536 0.6010
O ×1 at 0.9435 0.8144 0.0231
O ×1 at 0.3430 0.5229 0.6670
O ×1 at 0.9936 0.9905 0.6299
O ×1 at 0.7623 0.8933 0.3229
O ×1 at 0.3553 0.1077 0.9424
Volume 146.7 Å³ per formula unit, formation energy -430 kcal/mol

Li2CdGe
Space group Fm-3m (No. 225), 16 atoms in the conventional cell
Cell: a = 6.342 Å
Li ×8 at 0.7500 0.2500 0.7500
Cd ×4 at 0.0000 0.5000 0.0000
Ge ×4 at 0.5000 0.0000 0.5000
Volume 63.8 Å³ per formula unit, formation energy -22 kcal/mol
Same arrangement of atoms: CaRe2Si, MgSc2Tc, VCo2Ga, Sc2RuNi

Li2CdGeO4
Space group Pmn2_1 (No. 31), 16 atoms in the conventional cell
Cell: a = 6.613 Å, b = 5.429 Å, c = 5.103 Å
Li ×4 at 0.2499 0.3298 0.9885
Cd ×2 at 0.0000 0.1816 0.4922
Ge ×2 at 0.5000 0.1858 0.4819
O ×2 at 0.5000 0.8697 0.5633
O ×2 at 0.5000 0.2025 0.1386
O ×4 at 0.2133 0.6652 0.1094
Volume 91.6 Å³ per formula unit, formation energy -380 kcal/mol

* * *

## Relaxed crystal structures (±5 kJ/mol per atom)

Cd7GeN6
Space group Cmcm (No. 63), 56 atoms in the conventional cell
Cell: a = 10.155 Å, b = 5.878 Å, c = 13.370 Å
Cd ×8 at 0.0000 0.7461 0.9678
Cd ×16 at 0.2805 0.7056 0.6189
Cd ×4 at 0.0000 0.3994 0.7500
Ge ×4 at 0.0000 0.8883 0.7500
N ×8 at 0.1453 0.6917 0.7500
N ×8 at 0.1690 0.5000 0.5000
N ×8 at 0.0000 0.0772 0.6363
Volume 199.5 Å³ per formula unit, formation energy 531 kJ/mol

CdGe7N10
Space group Pc (No. 7), 36 atoms in the conventional cell
Cell: a = 7.030 Å, b = 7.199 Å, c = 10.184 Å, β = 104.53 °
Cd ×2 at 0.9925 0.9518 0.7014
Ge ×2 at 0.5451 0.9790 0.8234
Ge ×2 at 0.3439 0.0224 0.0199
Ge ×2 at 0.1089 0.3976 0.0722
Ge ×2 at 0.6628 0.3600 0.9937
Ge ×2 at 0.8457 0.6145 0.8082
Ge ×2 at 0.3006 0.6211 0.8811
Ge ×2 at 0.4865 0.3662 0.6853
N ×2 at 0.7595 0.8542 0.8055
N ×2 at 0.5560 0.1313 0.9721
N ×2 at 0.3119 0.8742 0.8621
N ×2 at 0.1320 0.1493 0.0383
N ×2 at 0.2920 0.5109 0.7202
N ×2 at 0.4387 0.1195 0.6721
N ×2 at 0.8831 0.3911 0.1320
N ×2 at 0.0782 0.5734 0.9365
N ×2 at 0.7034 0.4085 0.8249
N ×2 at 0.5016 0.5457 0.0203
Volume 249.4 Å³ per formula unit, formation energy 20 kJ/mol

Cd5Ge2N6
Space group C2/c (No. 15), 52 atoms in the conventional cell
Cell: a = 9.446 Å, b = 6.002 Å, c = 13.946 Å, β = 91.01 °
Cd ×8 at 0.5565 0.2471 0.4820
Cd ×8 at 0.1463 0.1129 0.1952
Cd ×4 at 0.5000 0.1820 0.2500
Ge ×8 at 0.7886 0.1861 0.0900
N ×8 at 0.4597 0.5460 0.1115
N ×8 at 0.7037 0.2423 0.2044
N ×8 at 0.3216 0.9396 0.0099
Volume 197.7 Å³ per formula unit, formation energy 393 kJ/mol

NaCd4Ge5O15
Space group P-1 (No. 2), 50 atoms in the conventional cell
Cell: a = 7.108 Å, b = 8.005 Å, c = 11.982 Å, α = 106.98 °, β = 92.68 °, γ = 94.51 °
Na ×2 at 0.6316 0.8381 0.3601
Cd ×2 at 0.9387 0.9002 0.8513
Cd ×2 at 0.8732 0.6877 0.5548
Cd ×2 at 0.8213 0.4652 0.2658
Cd ×2 at 0.7370 0.2604 0.9747
Ge ×2 at 0.5713 0.0412 0.1690
Ge ×2 at 0.6398 0.2456 0.4501
Ge ×2 at 0.6918 0.4945 0.7723
Ge ×2 at 0.7735 0.6901 0.0459
Ge ×2 at 0.8810 0.1495 0.6515
O ×2 at 0.5476 0.0887 0.3206
O ×2 at 0.9631 0.8250 0.0257
O ×2 at 0.8694 0.6188 0.7302
O ×2 at 0.7089 0.1058 0.5321
O ×2 at 0.8246 0.3908 0.4392
O ×2 at 0.7531 0.1834 0.1493
O ×2 at 0.6288 0.5893 0.9152
O ×2 at 0.6208 0.8170 0.1408
O ×2 at 0.9292 0.9587 0.6797
O ×2 at 0.7694 0.2875 0.7725
O ×2 at 0.5680 0.6765 0.4908
O ×2 at 0.9213 0.7360 0.3784
O ×2 at 0.6474 0.9776 0.9033
O ×2 at 0.8315 0.5166 0.0936
O ×2 at 0.5235 0.5362 0.3099
Volume 324.2 Å³ per formula unit, formation energy -4208 kJ/mol

Na2CdGe2S6
Space group Cc (No. 9), 44 atoms in the conventional cell
Cell: a = 7.253 Å, b = 12.591 Å, c = 11.514 Å, β = 98.66 °
Na ×4 at 0.5377 0.7002 0.1232
Na ×4 at 0.9286 0.5086 0.9877
Cd ×4 at 0.0997 0.7505 0.2794
Ge ×4 at 0.2867 0.5237 0.7530
Ge ×4 at 0.4741 0.6382 0.5007
S ×4 at 0.2783 0.6872 0.8069
S ×4 at 0.7373 0.6561 0.6176
S ×4 at 0.5459 0.5667 0.3344
S ×4 at 0.8042 0.7186 0.9745
S ×4 at 0.0241 0.5559 0.2632
S ×4 at 0.8194 0.9987 0.5626
Volume 259.9 Å³ per formula unit, formation energy -892 kJ/mol

CdNd6Ge2S14
Space group P3 (No. 143), 23 atoms in the conventional cell
Cell: a = 10.118 Å, c = 5.706 Å
Nd ×3 at 0.4596 0.0243 0.7563
Nd ×3 at 0.2063 0.3088 0.2511
Cd ×1 at 0.3333 0.6667 0.5125
Ge ×1 at 0.6667 0.3333 0.1733
Ge ×1 at 0.0000 0.0000 0.6666
S ×3 at 0.4259 0.9243 0.2736
S ×3 at 0.2434 0.4100 0.7632
S ×1 at 0.6667 0.3333 0.5528
S ×1 at 0.0000 0.0000 0.0469
S ×3 at 0.7480 0.1854 0.0177
S ×3 at 0.9184 0.1479 0.5132
Volume 505.9 Å³ per formula unit, formation energy -4006 kJ/mol
Same arrangement of atoms: AgDy6Ge2S14, Er6MnGe2S14, MgEr6Ge2S14, NiLa6Si2S14

CdGe2O5
Space group P-1 (No. 2), 16 atoms in the conventional cell
Cell: a = 5.296 Å, b = 5.517 Å, c = 6.871 Å, α = 105.38 °, β = 101.62 °, γ = 107.30 °
Cd ×2 at 0.6598 0.3074 0.7684
Ge ×2 at 0.6873 0.3201 0.2506
Ge ×1 at 0.0000 0.0000 0.5000
Ge ×1 at 0.0000 0.0000 0.0000
O ×2 at 0.2891 0.8712 0.5863
O ×2 at 0.6200 0.7845 0.9548
O ×2 at 0.0582 0.6743 0.8779
O ×2 at 0.0884 0.9468 0.2518
O ×2 at 0.7203 0.6451 0.3971
Volume 88.0 Å³ per formula unit, formation energy -1434 kJ/mol

CdGeO3
Space group Cmc2_1 (No. 36), 20 atoms in the conventional cell
Cell: a = 5.313 Å, b = 10.881 Å, c = 5.119 Å
Cd ×4 at 0.0000 0.3855 0.7386
Ge ×4 at 0.0000 0.0581 0.6897
O ×8 at 0.2268 0.0127 0.9498
O ×4 at 0.0000 0.2086 0.6027
Volume 74.0 Å³ per formula unit, formation energy -790 kJ/mol